Relaxed crystal structures (computed, ±0.05 eV/atom)

Y2IrZn
Space group Fm-3m (No. 225), 16 atoms in the conventional cell
Cell: a = 6.923 Å
Y ×8 at 0.7500 0.7500 0.7500; neighbours 4 Ir at 3.00 Å, 4 Zn at 3.00 Å, 6 Y at 3.46 Å
Zn ×4 at 0.0000 0.0000 0.0000; neighbours 8 Y at 3.00 Å
Ir ×4 at 0.5000 0.5000 0.5000; neighbours 8 Y at 3.00 Å
Volume 83.0 Å³ per formula unit, formation energy -0.596 eV/atom
Same arrangement of atoms: Ba2ZnGa, Er2PtCu, MgY2Cd, Eu2CdTl

Sb3P3O13
Space group P1 (No. 1), 38 atoms in the conventional cell
Cell: a = 6.430 Å, b = 7.363 Å, c = 12.104 Å, α = 94.03 °, β = 92.92 °, γ = 90.84 °
Sb ×1 at 0.7580 0.3177 0.2240; neighbours 6 O at 1.88–2.02 Å, 1 P at 2.67 Å
Sb ×1 at 0.2095 0.6866 0.7738; neighbours 6 O at 1.89–2.04 Å, 1 P at 2.67 Å
Sb ×1 at 0.7408 0.7331 0.4748; neighbours 4 O at 1.99–2.18 Å
Sb ×1 at 0.4562 0.0523 0.9295; neighbours 3 O at 1.97–2.04 Å, 1 P at 2.81 Å
Sb ×1 at 0.2713 0.2570 0.5335; neighbours 4 O at 2.00–2.11 Å
Sb ×1 at 0.9690 0.9561 0.0692; neighbours 4 O at 1.97–2.45 Å, 1 P at 2.80 Å
P ×1 at 0.7493 0.1675 0.4757; neighbours 4 O at 1.49–1.56 Å
P ×1 at 0.2349 0.8138 0.5227; neighbours 4 O at 1.50–1.58 Å
P ×1 at 0.7112 0.7923 0.7494; neighbours 4 O at 1.53–1.55 Å
P ×1 at 0.2548 0.2184 0.2509; neighbours 4 O at 1.53 Å
P ×1 at 0.2671 0.3786 0.8748; neighbours 4 O at 1.49–1.58 Å, 2 Sb at 2.67–2.81 Å
P ×1 at 0.7894 0.6282 0.1249; neighbours 4 O at 1.49–1.59 Å, 2 Sb at 2.67–2.80 Å
O ×1 at 0.1765 0.4153 0.7544; neighbours 1 P at 1.58 Å, 1 Sb at 2.00 Å
O ×1 at 0.4133 0.7054 0.4767; neighbours 1 P at 1.51 Å, 1 Sb at 2.11 Å
O ×1 at 0.7486 0.8506 0.6332; neighbours 1 P at 1.53 Å, 1 Sb at 2.05 Å
O ×1 at 0.4821 0.2885 0.8574; neighbours 1 P at 1.56 Å, 1 Sb at 2.01 Å
O ×1 at 0.1483 0.7031 0.6183; neighbours 1 P at 1.58 Å, 1 Sb at 1.92 Å
O ×1 at 0.2412 0.9331 0.8267; neighbours 2 Sb at 1.89–1.97 Å
O ×1 at 0.7558 0.2998 0.3804; neighbours 1 P at 1.56 Å, 1 Sb at 1.91 Å
O ×1 at 0.0110 0.7171 0.1366; neighbours 1 P at 1.56 Å, 1 Sb at 2.01 Å
O ×1 at 0.6778 0.9782 0.4233; neighbours 1 P at 1.54 Å, 1 Sb at 1.99 Å
O ×1 at 0.3114 0.0007 0.5752; neighbours 1 P at 1.54 Å, 1 Sb at 2.00 Å
O ×1 at 0.9027 0.6900 0.7945; neighbours 1 P at 1.55 Å, 1 Sb at 2.00 Å
O ×1 at 0.7746 0.0716 0.1722; neighbours 2 Sb at 1.88–1.97 Å
O ×1 at 0.4485 0.3136 0.2098; neighbours 1 P at 1.54 Å, 1 Sb at 1.99 Å
O ×1 at 0.2796 0.5842 0.9199; neighbours 1 P at 1.57 Å, 1 Sb at 2.00 Å
O ×1 at 0.2948 0.1703 0.3708; neighbours 1 P at 1.53 Å, 1 Sb at 2.04 Å
O ×1 at 0.6616 0.7545 0.0593; neighbours 1 P at 1.49 Å, 1 Sb at 2.45 Å
O ×1 at 0.0534 0.8226 0.4402; neighbours 1 P at 1.50 Å, 1 Sb at 2.18 Å
O ×1 at 0.5953 0.2511 0.5537; neighbours 1 P at 1.51 Å, 1 Sb at 2.09 Å
O ×1 at 0.5177 0.6650 0.7448; neighbours 1 P at 1.54 Å, 1 Sb at 2.04 Å
O ×1 at 0.7319 0.5884 0.2470; neighbours 1 P at 1.59 Å, 1 Sb at 2.00 Å
O ×1 at 0.2107 0.0447 0.1760; neighbours 1 P at 1.53 Å, 1 Sb at 2.04 Å
O ×1 at 0.6812 0.9611 0.8276; neighbours 1 P at 1.53 Å, 1 Sb at 2.04 Å
O ×1 at 0.0711 0.3494 0.2432; neighbours 1 P at 1.54 Å, 1 Sb at 2.02 Å
O ×1 at 0.1552 0.2536 0.9446; neighbours 1 P at 1.49 Å
O ×1 at 0.9604 0.1629 0.5331; neighbours 1 P at 1.49 Å, 1 Sb at 2.11 Å
O ×1 at 0.7837 0.4237 0.0777; neighbours 1 P at 1.57 Å, 1 Sb at 2.00 Å
Volume 285.4 Å³ per formula unit, formation energy -1.991 eV/atom

ZnH35Si4C13ClO
Space group P2_1/c (No. 14), 220 atoms in the conventional cell
Cell: a = 9.461 Å, b = 20.171 Å, c = 13.349 Å, β = 115.51 °
Zn ×4 at 0.4937 0.5632 0.5726; neighbours 1 O at 2.08 Å, 1 Si at 2.34 Å, 2 Cl at 2.35–2.40 Å
Si ×4 at 0.6288 0.6243 0.7356; neighbours 3 Si at 2.33 Å, 1 Zn at 2.34 Å
Si ×4 at 0.8815 0.6428 0.7530; neighbours 3 C at 1.88 Å, 1 Si at 2.33 Å
Si ×4 at 0.5065 0.7275 0.7126; neighbours 3 C at 1.87 Å, 1 Si at 2.34 Å
Si ×4 at 0.6295 0.5649 0.8854; neighbours 3 C at 1.88 Å, 1 Si at 2.33 Å
H ×4 at 0.0402 0.6386 0.9581; neighbours 1 C at 1.09 Å
H ×4 at 0.9686 0.7195 0.9150; neighbours 1 C at 1.09 Å
H ×4 at 0.1303 0.6895 0.8947; neighbours 1 C at 1.09 Å
H ×4 at 0.9720 0.5255 0.7896; neighbours 1 C at 1.09 Å
H ×4 at 0.0827 0.5701 0.7344; neighbours 1 C at 1.09 Å
H ×4 at 0.8896 0.5438 0.6460; neighbours 1 C at 1.09 Å
H ×4 at 0.8202 0.7506 0.6500; neighbours 1 C at 1.09 Å
H ×4 at 0.8018 0.6831 0.5613; neighbours 1 C at 1.09 Å
H ×4 at 0.9896 0.7139 0.6498; neighbours 1 C at 1.09 Å
H ×4 at 0.7430 0.7989 0.7838; neighbours 1 C at 1.09 Å
H ×4 at 0.6918 0.7769 0.8916; neighbours 1 C at 1.09 Å
H ×4 at 0.5861 0.8396 0.7963; neighbours 1 C at 1.09 Å
H ×4 at 0.5297 0.7482 0.5359; neighbours 1 C at 1.09 Å
H ×4 at 0.4017 0.8063 0.5536; neighbours 1 C at 1.09 Å
H ×4 at 0.3376 0.7244 0.5101; neighbours 1 C at 1.09 Å
H ×4 at 0.3620 0.7171 0.8308; neighbours 1 C at 1.09 Å
H ×4 at 0.2487 0.6858 0.6961; neighbours 1 C at 1.09 Å
H ×4 at 0.2666 0.7722 0.7185; neighbours 1 C at 1.09 Å
H ×4 at 0.3533 0.5923 0.8426; neighbours 1 C at 1.09 Å
H ×4 at 0.4099 0.5187 0.9213; neighbours 1 C at 1.09 Å
H ×4 at 0.3651 0.5170 0.7785; neighbours 1 C at 1.09 Å
H ×4 at 0.6624 0.6595 0.0131; neighbours 1 C at 1.09 Å
H ×4 at 0.8452 0.6235 0.0404; neighbours 1 C at 1.09 Å
H ×4 at 0.7180 0.5844 0.0880; neighbours 1 C at 1.09 Å
H ×4 at 0.6814 0.4541 0.8271; neighbours 1 C at 1.09 Å
H ×4 at 0.7355 0.4555 0.9715; neighbours 1 C at 1.09 Å
H ×4 at 0.8590 0.4921 0.9186; neighbours 1 C at 1.09 Å
H ×4 at 0.1971 0.5877 0.6034; neighbours 1 C at 1.09 Å
H ×4 at 0.1124 0.5240 0.5032; neighbours 1 C at 1.09 Å
H ×4 at 0.0334 0.6718 0.4757; neighbours 1 C at 1.09 Å
H ×4 at 0.8984 0.6055 0.4431; neighbours 1 C at 1.09 Å
H ×4 at 0.9605 0.6581 0.2779; neighbours 1 C at 1.09 Å
H ×4 at 0.9497 0.5712 0.2881; neighbours 1 C at 1.09 Å
H ×4 at 0.2111 0.5720 0.3101; neighbours 1 C at 1.09 Å
H ×4 at 0.2393 0.6561 0.3538; neighbours 1 C at 1.09 Å
C ×4 at 0.0177 0.6758 0.8934; neighbours 3 H at 1.09 Å, 1 Si at 1.88 Å
C ×4 at 0.9648 0.5630 0.7285; neighbours 3 H at 1.09 Å, 1 Si at 1.88 Å
C ×4 at 0.8727 0.7035 0.6436; neighbours 3 H at 1.09 Å, 1 Si at 1.88 Å
C ×4 at 0.6444 0.7918 0.8046; neighbours 3 H at 1.09 Å, 1 Si at 1.87 Å
C ×4 at 0.4378 0.7543 0.5641; neighbours 3 H at 1.09 Å, 1 Si at 1.88 Å
C ×4 at 0.3297 0.7251 0.7427; neighbours 3 H at 1.09 Å, 1 Si at 1.88 Å
C ×4 at 0.4199 0.5465 0.8545; neighbours 3 H at 1.09 Å, 1 Si at 1.88 Å
C ×4 at 0.7226 0.6124 0.0193; neighbours 3 H at 1.09 Å, 1 Si at 1.88 Å
C ×4 at 0.7367 0.4841 0.9023; neighbours 3 H at 1.09 Å, 1 Si at 1.88 Å
C ×4 at 0.1443 0.5765 0.5151; neighbours 2 H at 1.09 Å, 1 O at 1.44 Å, 1 C at 1.51 Å
C ×4 at 0.0095 0.6211 0.4445; neighbours 2 H at 1.09 Å, 2 C at 1.51–1.53 Å
C ×4 at 0.0125 0.6155 0.3311; neighbours 2 H at 1.09 Å, 2 C at 1.53 Å
C ×4 at 0.1864 0.6092 0.3597; neighbours 2 H at 1.09 Å, 1 O at 1.45 Å, 1 C at 1.53 Å
Cl ×4 at 0.5668 0.5520 0.4257; neighbours 2 Zn at 2.35–2.40 Å
O ×4 at 0.2611 0.5890 0.4752; neighbours 2 C at 1.44 Å, 1 Zn at 2.08 Å
Volume 574.8 Å³ per formula unit, formation energy -0.248 eV/atom

* * *

Relaxed crystal structures (±0.05 eV per atom)

TcAl12
Space group Im-3 (No. 204), 26 atoms in the conventional cell
Cell: a = 7.490 Å
Al ×24 at 0.6876 0.5000 0.1920; neighbours 1 Tc at 2.70 Å, 10 Al at 2.75–2.88 Å
Tc ×2 at 0.0000 0.0000 0.0000; neighbours 12 Al at 2.70 Å
Volume 210.1 Å³ per formula unit, formation energy -2.29 eV per formula unit

Ti2NbSn
Space group Imm2 (No. 44), 8 atoms in the conventional cell
Cell: a = 3.832 Å, b = 4.252 Å, c = 8.854 Å
Ti ×2 at 0.5000 0.0000 0.4995; neighbours 4 Sn at 2.86 Å, 6 Ti at 2.90–3.83 Å, 4 Nb at 2.91–3.08 Å
Ti ×2 at 0.0000 0.0000 0.2532; neighbours 4 Nb at 2.86 Å, 6 Ti at 2.90–3.83 Å, 4 Sn at 2.95–3.05 Å
Nb ×2 at 0.5000 0.5000 0.2471; neighbours 8 Ti at 2.86–3.08 Å, 4 Sn at 2.95–3.05 Å, 2 Nb at 3.83 Å
Sn ×2 at 0.0000 0.5000 0.5001; neighbours 8 Ti at 2.86–3.05 Å, 4 Nb at 2.95–3.05 Å
Volume 72.1 Å³ per formula unit, formation energy -1.10 eV per formula unit

SmErTi2Fe16Co6
Space group Cm (No. 8), 52 atoms in the conventional cell
Cell: a = 11.955 Å, b = 4.746 Å, c = 11.956 Å, β = 90.01 °
Sm ×2 at 0.5022 0.0000 0.4977; neighbours 3 Co at 2.94–3.04 Å, 16 Fe at 3.01–3.26 Å, 1 Ti at 3.22 Å, 2 Sm at 4.75 Å
Er ×2 at 0.5025 0.5000 0.9976; neighbours 3 Co at 2.93–3.00 Å, 16 Fe at 2.97–3.24 Å, 1 Ti at 3.21 Å
Ti ×2 at 0.8130 0.5000 0.6890; neighbours 5 Co at 2.31–2.86 Å, 8 Fe at 2.62–2.68 Å, 1 Sm at 3.22 Å
Ti ×2 at 0.8118 0.0000 0.1861; neighbours 5 Co at 2.31–2.86 Å, 8 Fe at 2.62–2.68 Å, 1 Er at 3.21 Å
Fe ×2 at 0.8945 0.5000 0.8953; neighbours 6 Fe at 2.43–2.67 Å, 1 Ti at 2.65 Å, 3 Co at 2.67–2.74 Å, 2 Er at 2.97 Å
Fe ×2 at 0.8906 0.0000 0.3908; neighbours 6 Fe at 2.43–2.72 Å, 1 Ti at 2.62 Å, 3 Co at 2.66–2.70 Å, 2 Sm at 3.01 Å
Fe ×2 at 0.6086 0.5000 0.6098; neighbours 6 Fe at 2.43–2.74 Å, 1 Ti at 2.62 Å, 3 Co at 2.66–2.70 Å, 2 Sm at 3.01 Å
Fe ×2 at 0.6053 0.0000 0.1052; neighbours 6 Fe at 2.43–2.66 Å, 1 Ti at 2.65 Å, 3 Co at 2.67–2.74 Å, 2 Er at 2.97 Å
Fe ×2 at 0.8864 0.0000 0.6144; neighbours 6 Fe at 2.44–2.67 Å, 2 Co at 2.58 Å, 2 Ti at 2.68 Å, 2 Sm at 3.08 Å
Fe ×2 at 0.8865 0.5000 0.1126; neighbours 6 Fe at 2.43–2.62 Å, 2 Co at 2.58 Å, 2 Ti at 2.68 Å, 2 Er at 3.07 Å
Fe ×2 at 0.6176 0.0000 0.8832; neighbours 6 Fe at 2.41–2.67 Å, 4 Co at 2.55–2.57 Å, 2 Er at 3.07 Å
Fe ×2 at 0.6182 0.5000 0.3811; neighbours 6 Fe at 2.42–2.74 Å, 4 Co at 2.54–2.57 Å, 2 Sm at 3.08 Å
Fe ×4 at 0.5019 0.7490 0.7514; neighbours 6 Fe at 2.36–2.46 Å, 3 Co at 2.55–2.59 Å, 1 Ti at 2.66 Å, 1 Er at 3.17 Å, 1 Sm at 3.26 Å
Fe ×4 at 0.5012 0.2502 0.2484; neighbours 6 Fe at 2.37–2.46 Å, 3 Co at 2.56–2.60 Å, 1 Ti at 2.66 Å, 1 Sm at 3.21 Å, 1 Er at 3.22 Å
Fe ×4 at 0.7501 0.7503 0.4987; neighbours 6 Fe at 2.37–2.46 Å, 3 Co at 2.57–2.60 Å, 1 Ti at 2.67 Å, 2 Sm at 3.19–3.24 Å
Fe ×4 at 0.7501 0.2505 0.9982; neighbours 6 Fe at 2.37–2.46 Å, 3 Co at 2.54–2.58 Å, 1 Ti at 2.65 Å, 2 Er at 3.19–3.24 Å
Co ×2 at 0.6807 0.0000 0.6793; neighbours 3 Co at 2.41–2.94 Å, 8 Fe at 2.55–2.66 Å, 2 Ti at 2.85 Å, 1 Sm at 3.04 Å
Co ×2 at 0.6787 0.5000 0.1760; neighbours 3 Co at 2.41–2.95 Å, 8 Fe at 2.56–2.67 Å, 2 Ti at 2.86 Å, 1 Er at 3.00 Å
Co ×2 at 0.8234 0.0000 0.8218; neighbours 3 Co at 2.41–2.95 Å, 8 Fe at 2.57–2.67 Å, 2 Ti at 2.86 Å, 1 Er at 3.00 Å
Co ×2 at 0.8214 0.5000 0.3188; neighbours 3 Co at 2.41–2.94 Å, 8 Fe at 2.54–2.66 Å, 2 Ti at 2.86 Å, 1 Sm at 3.04 Å
Co ×2 at 0.6763 0.5000 0.8250; neighbours 1 Ti at 2.31 Å, 8 Fe at 2.54–2.74 Å, 1 Er at 2.93 Å, 4 Co at 2.94 Å
Co ×2 at 0.6756 0.0000 0.3230; neighbours 1 Ti at 2.31 Å, 8 Fe at 2.56–2.74 Å, 1 Sm at 2.94 Å, 4 Co at 2.94 Å
Volume 339.2 Å³ per formula unit, formation energy -1.61 eV per formula unit

Na3NpO10
Space group P-1 (No. 2), 14 atoms in the conventional cell
Cell: a = 5.582 Å, b = 5.620 Å, c = 7.058 Å, α = 71.23 °, β = 89.75 °, γ = 85.03 °
Na ×1 at 0.5000 0.5000 0.0000; neighbours 8 O at 2.32–2.85 Å
Na ×2 at 0.5016 0.1798 0.7034; neighbours 6 O at 2.36–2.56 Å
Np ×1 at 0.0000 0.0000 0.0000; neighbours 6 O at 1.86–2.43 Å
O ×2 at 0.1599 0.9669 0.6875; neighbours 1 O at 1.37 Å, 1 Na at 2.36 Å, 1 Np at 2.43 Å
O ×2 at 0.2742 0.1695 0.0103; neighbours 1 Np at 1.89 Å, 3 Na at 2.32–2.56 Å
O ×2 at 0.8209 0.2997 0.8624; neighbours 1 Np at 1.86 Å, 2 Na at 2.37–2.40 Å
O ×2 at 0.6182 0.3544 0.3643; neighbours 1 O at 1.32 Å, 3 Na at 2.39–2.53 Å
O ×2 at 0.8351 0.2713 0.3247; neighbours 2 O at 1.32–1.37 Å, 1 Na at 2.85 Å
Volume 208.8 Å³ per formula unit, formation energy -19.31 eV per formula unit